Crystal structure (computed, ±1.2 kcal/mol per atom)

### Mg14NiC
Space group P1 (No. 1), 16 atoms in the conventional cell
Cell: a = 6.372 Å, b = 6.435 Å, c = 8.371 Å, α = 89.83 °, β = 89.95 °, γ = 77.24 °
Mg ×1 at 0.0556 0.7687 0.6258; neighbours 10 Mg at 2.89–3.24 Å
Mg ×1 at 0.7157 0.1764 0.6239; neighbours 11 Mg at 2.98–3.48 Å
Mg ×1 at 0.6775 0.5183 0.1256; neighbours 1 C at 2.24 Å, 1 Ni at 2.68 Å, 9 Mg at 2.83–3.10 Å
Mg ×1 at 0.5755 0.6836 0.6253; neighbours 11 Mg at 3.10–3.48 Å
Mg ×1 at 0.0318 0.1647 0.1258; neighbours 1 C at 2.21 Å, 1 Ni at 2.70 Å, 9 Mg at 2.83–3.12 Å
Mg ×1 at 0.2618 0.1259 0.6252; neighbours 10 Mg at 2.89–3.42 Å
Mg ×1 at 0.7830 0.9022 0.3004; neighbours 1 C at 2.24 Å, 1 Ni at 2.94 Å, 10 Mg at 2.94–3.45 Å
Mg ×1 at 0.7839 0.9031 0.9492; neighbours 1 C at 2.24 Å, 1 Ni at 2.93 Å, 10 Mg at 2.94–3.46 Å
Mg ×1 at 0.4205 0.2792 0.3004; neighbours 1 C at 2.23 Å, 9 Mg at 2.88–3.45 Å, 1 Ni at 2.91 Å
Mg ×1 at 0.4211 0.2816 0.9481; neighbours 1 C at 2.23 Å, 9 Mg at 2.88–3.45 Å, 1 Ni at 2.91 Å
Mg ×1 at 0.2950 0.7846 0.3169; neighbours 1 Ni at 2.67 Å, 11 Mg at 3.01–3.48 Å
Mg ×1 at 0.2955 0.7872 0.9339; neighbours 1 Ni at 2.67 Å, 11 Mg at 3.02–3.52 Å
Mg ×1 at 0.9586 0.4441 0.4131; neighbours 1 Ni at 2.72 Å, 9 Mg at 2.92–3.48 Å
Mg ×1 at 0.9565 0.4420 0.8375; neighbours 1 Ni at 2.72 Å, 9 Mg at 2.92–3.52 Å
Ni ×1 at 0.0843 0.5693 0.1246; neighbours 10 Mg at 2.67–2.94 Å
C ×1 at 0.6838 0.1690 0.1244; neighbours 6 Mg at 2.21–2.24 Å
Volume 334.8 Å³ per formula unit, formation energy 47 kcal/mol

Crystal structure (±0.03 eV per atom)

### BaCu3O4
Space group Cmmm (No. 65), 16 atoms in the conventional cell
Cell: a = 5.509 Å, b = 10.970 Å, c = 3.886 Å
Ba ×2 at 0.5000 0.0000 0.5000; neighbours 8 O at 2.78 Å
Cu ×2 at 0.0000 0.0000 0.0000; neighbours 4 O at 1.93 Å
Cu ×4 at 0.5000 0.2478 0.0000; neighbours 4 O at 1.91–1.94 Å
O ×8 at 0.7573 0.1274 0.0000; neighbours 3 Cu at 1.91–1.94 Å, 2 Ba at 2.78 Å
Volume 117.4 Å³ per formula unit, formation energy -10.85 eV per formula unit